## Crystal structure (calculated, machine-learned potential, ±1.2 kcal/mol per atom)

LiYb2Ga
Space group Fm-3m (No. 225), 16 atoms in the conventional cell
Cell: a = 7.366 Å
Li ×4 at 0.0000 0.5000 0.0000; neighbours 8 Yb at 3.19 Å
Yb ×8 at 0.7500 0.7500 0.7500; neighbours 4 Ga at 3.19 Å, 4 Li at 3.19 Å, 6 Yb at 3.68 Å
Ga ×4 at 0.0000 0.0000 0.0000; neighbours 8 Yb at 3.19 Å
Volume 99.9 Å³ per formula unit, formation energy -23 kcal/mol

---

## Crystal structures (±5 kJ/mol per atom)

KH2NSeO3
Space group P2_1/c (No. 14), 32 atoms in the conventional cell
Cell: a = 7.975 Å, b = 7.246 Å, c = 7.440 Å, β = 96.93 °
K ×4 at 0.1460 0.8736 0.8858
H ×4 at 0.5310 0.3213 0.8895
H ×4 at 0.4028 0.1608 0.7831
Se ×4 at 0.2513 0.3908 0.9059
N ×4 at 0.4269 0.2400 0.8976
O ×4 at 0.2291 0.5393 0.7411
O ×4 at 0.0889 0.2559 0.9019
O ×4 at 0.2959 0.5003 0.0978
Volume 106.7 Å³ per formula unit, formation energy -687 kJ/mol

---

Mg6CuSiO8
Space group Amm2 (No. 38), 32 atoms in the conventional cell
Cell: a = 8.350 Å, b = 6.104 Å, c = 6.013 Å
Mg ×2 at 0.5000 0.0000 0.5032
Mg ×2 at 0.0000 0.0000 0.5144
Mg ×8 at 0.2580 0.2512 0.2528
Cu ×2 at 0.5000 0.0000 0.0076
Si ×2 at 0.0000 0.0000 0.0311
O ×4 at 0.2165 0.0000 0.9994
O ×4 at 0.2462 0.0000 0.5025
O ×4 at 0.5000 0.2515 0.2544
O ×4 at 0.0000 0.7133 0.7100
Volume 153.2 Å³ per formula unit, formation energy -4015 kJ/mol

---

Pr4N2Se3
Space group C2/c (No. 15), 36 atoms in the conventional cell
Cell: a = 12.995 Å, b = 10.077 Å, c = 6.429 Å, β = 90.04 °
Pr ×8 at 0.1646 0.5791 0.4275
Pr ×8 at 0.1247 0.1817 0.4693
Se ×8 at 0.1145 0.1298 0.9642
Se ×4 at 0.0000 0.5967 0.7500
N ×8 at 0.2053 0.3751 0.5854
Volume 210.5 Å³ per formula unit, formation energy -1749 kJ/mol